Crystal structures (calculated, ±0.05 eV per atom)

### NaCoLaWO6
Space group P1 (No. 1), 80 atoms in the conventional cell
Cell: a = 6.855 Å, b = 11.945 Å, c = 14.078 Å, α = 90.41 °, β = 91.23 °, γ = 90.20 °
Na: neighbours 5 to 7 O at 2.22–3.02 Å
La: neighbours 8 to 9 O at 2.29–3.38 Å
Co: neighbours 4 to 6 O at 1.92–2.35 Å
W: neighbours 4 to 5 O at 1.76–1.95 Å
O: neighbours 0 to 1 W at 1.76–1.95 Å, 0 to 3 La at 2.29–3.38 Å, 0 to 2 Na at 2.22–3.02 Å, 0 to 1 Co at 1.92–2.35 Å
Volume 144.0 Å³ per formula unit, formation energy -23.34 eV per formula unit

### LaNdCo10
Space group Pmmm (No. 47), 12 atoms in the conventional cell
Cell: a = 3.943 Å, b = 5.032 Å, c = 8.737 Å
La ×1 at 0.0000 0.0000 0.5000; neighbours 18 Co at 2.93–3.22 Å, 4 La at 3.94–5.03 Å, 4 Nd at 5.04 Å
Nd ×1 at 0.0000 0.5000 0.0000; neighbours 18 Co at 2.86–3.20 Å, 2 Nd at 3.94 Å, 4 La at 5.04 Å
Co ×2 at 0.0000 0.0000 0.8370; neighbours 9 Co at 2.43–2.90 Å, 2 Nd at 2.89 Å, 1 La at 2.94 Å
Co ×2 at 0.0000 0.5000 0.3278; neighbours 9 Co at 2.44–3.01 Å, 1 Nd at 2.86 Å, 2 La at 2.93 Å
Co ×1 at 0.5000 0.0000 0.0000; neighbours 8 Co at 2.43–2.50 Å, 4 Nd at 3.20 Å
Co ×1 at 0.5000 0.5000 0.5000; neighbours 8 Co at 2.48–2.54 Å, 4 La at 3.20 Å
Co ×4 at 0.5000 0.2519 0.7534; neighbours 8 Co at 2.44–2.54 Å, 2 Nd at 3.18 Å, 2 La at 3.22 Å
Volume 173.4 Å³ per formula unit, formation energy -0.40 eV per formula unit

### Co2LaNdO6
Space group Pmc2_1 (No. 26), 20 atoms in the conventional cell
Cell: a = 7.558 Å, b = 5.356 Å, c = 5.332 Å
La ×2 at 0.0000 0.2557 0.5306; neighbours 12 O at 2.38–3.18 Å
Nd ×2 at 0.5000 0.2442 0.4619; neighbours 12 O at 2.32–3.15 Å
Co ×4 at 0.2533 0.7496 0.4987; neighbours 6 O at 1.91–1.94 Å
O ×4 at 0.7071 0.9666 0.2157; neighbours 2 Co at 1.93 Å, 2 Nd at 2.36–2.53 Å, 2 La at 2.70–3.18 Å
O ×4 at 0.2193 0.5357 0.7851; neighbours 2 Co at 1.92 Å, 2 La at 2.39–2.62 Å, 2 Nd at 2.60–3.15 Å
O ×2 at 0.5000 0.3247 0.0106; neighbours 2 Co at 1.91 Å, 4 Nd at 2.32–3.06 Å
O ×2 at 0.0000 0.1868 0.9979; neighbours 2 Co at 1.94 Å, 4 La at 2.38–2.99 Å
Volume 107.9 Å³ per formula unit, formation energy -25.59 eV per formula unit

### LaCo2Ni3
Space group P6/mmm (No. 191), 6 atoms in the conventional cell
Cell: a = 5.013 Å, c = 3.970 Å
La ×1 at 0.0000 0.0000 0.0000; neighbours 6 Co at 2.89 Å, 12 Ni at 3.20 Å, 8 La at 3.97–5.01 Å
Co ×2 at 0.3333 0.6667 0.0000; neighbours 6 Ni at 2.46 Å, 3 La at 2.89 Å, 3 Co at 2.89 Å
Ni ×3 at 0.5000 0.0000 0.5000; neighbours 4 Co at 2.46 Å, 4 Ni at 2.51 Å, 4 La at 3.20 Å
Volume 86.4 Å³ per formula unit, formation energy -0.64 eV per formula unit
Same arrangement of atoms: LaRh2Ni3, SmCo2Ni3, SmCo2Cu3